Relaxed crystal structures (calculated, machine-learned potential, ±0.03 eV per atom)

WN3F5
Space group P2_1/c (No. 14), 36 atoms in the conventional cell
Cell: a = 5.083 Å, b = 9.441 Å, c = 10.521 Å, β = 102.17 °
W ×4 at 0.6529 0.5299 0.7898
N ×4 at 0.1208 0.8488 0.9968
N ×4 at 0.0048 0.2437 0.0468
N ×4 at 0.8600 0.6542 0.9071
F ×4 at 0.3378 0.6284 0.7892
F ×4 at 0.0599 0.5899 0.2159
F ×4 at 0.5720 0.0913 0.4147
F ×4 at 0.7198 0.8670 0.1506
F ×4 at 0.4472 0.4148 0.6623
Volume 123.4 Å³ per formula unit, formation energy −12.92 eV per formula unit

---

Y3NF10
Space group Cm (No. 8), 56 atoms in the conventional cell
Cell: a = 13.485 Å, b = 8.781 Å, c = 7.935 Å, β = 123.99 °
Y ×2 at 0.7473 0.5000 0.2499
Y ×4 at 0.9986 0.7892 0.2472
Y ×4 at 0.9810 0.7448 0.7496
Y ×2 at 0.2486 0.5000 0.7513
N ×2 at 0.2619 0.5000 0.3000
N ×2 at 0.7270 0.5000 0.7835
F ×4 at 0.1000 0.8215 0.0826
F ×2 at 0.3847 0.5000 0.1053
F ×2 at 0.4142 0.5000 0.7277
F ×4 at 0.8767 0.2242 0.8927
F ×2 at 0.6577 0.5000 0.8593
F ×2 at 0.6139 0.5000 0.3520
F ×4 at 0.8557 0.6445 0.1883
F ×4 at 0.9932 0.8385 0.5076
F ×4 at 0.8163 0.6676 0.4842
F ×4 at 0.1420 0.6460 0.4725
F ×2 at 0.1448 0.5000 0.1640
F ×4 at 0.1514 0.3454 0.8246
F ×2 at 0.9692 0.5000 0.8031
Volume 194.8 Å³ per formula unit, formation energy −50.01 eV per formula unit

---

NaF
Space group Fm-3m (No. 225), 8 atoms in the conventional cell
Cell: a = 4.585 Å
Na ×4 at 0.5000 0.5000 0.0000
F ×4 at 0.0000 0.0000 0.5000
Volume 24.1 Å³ per formula unit, formation energy −5.97 eV per formula unit
Same arrangement of atoms: AgCl, GeSe, CeS, TlN

---

NaF3
Space group Imm2 (No. 44), 8 atoms in the conventional cell
Cell: a = 3.468 Å, b = 6.977 Å, c = 4.106 Å
Na ×2 at 0.5000 0.0000 0.5139
F ×4 at 0.5000 0.3128 0.7758
F ×2 at 0.0000 0.0000 0.9354
Volume 49.7 Å³ per formula unit, formation energy −4.59 eV per formula unit

---

Na2NbF6
Space group P4_2/mnm (No. 136), 18 atoms in the conventional cell
Cell: a = 4.984 Å, c = 10.235 Å
Na ×4 at 0.0000 0.0000 0.3321
Nb ×2 at 0.0000 0.0000 0.0000
F ×8 at 0.6867 0.6867 0.6472
F ×4 at 0.2739 0.2739 0.0000
Volume 127.1 Å³ per formula unit, formation energy −28.26 eV per formula unit
Same arrangement of atoms: Rh2WO6, MgBi2O6, Rh2MoO6, Li2RuF6

---

Na3NbF6
Space group P-1 (No. 2), 10 atoms in the conventional cell
Cell: a = 5.676 Å, b = 5.726 Å, c = 5.764 Å, α = 61.15 °, β = 62.37 °, γ = 61.29 °
Na ×2 at 0.7032 0.7579 0.7417
Na ×1 at 0.5000 0.5000 0.5000
Nb ×1 at 0.0000 0.0000 0.0000
F ×2 at 0.3234 0.6822 0.1532
F ×2 at 0.0781 0.7776 0.7642
F ×2 at 0.6783 0.8354 0.3249
Volume 137.2 Å³ per formula unit, formation energy −29.41 eV per formula unit